Crystal structures (calculated, from a machine-learned potential, ±0.03 eV/atom)

### CNCl
Space group P-1 (No. 2), 6 atoms in the conventional cell
Cell: a = 3.848 Å, b = 5.375 Å, c = 5.699 Å, α = 89.84 °, β = 89.62 °, γ = 89.97 °
C ×2; neighbours 1 N at 1.16 Å, 1 Cl at 1.62 Å
N ×2; neighbours 1 C at 1.16 Å
Cl ×2; neighbours 1 C at 1.62 Å
Volume 58.9 Å³ per formula unit, formation energy 0.325 eV/atom

### Ag3PO4
Space group P-43n (No. 218), 16 atoms in the conventional cell
Cell: a = 5.983 Å
Ag ×6; neighbours 4 O at 2.36 Å
P ×2; neighbours 4 O at 1.55 Å
O ×8; neighbours 1 P at 1.55 Å, 3 Ag at 2.36 Å
Volume 107.1 Å³ per formula unit, formation energy -1.298 eV/atom
Same arrangement of atoms: Ag3AsO4

### CuLa3S3O2
Space group Pnma (No. 62), 36 atoms in the conventional cell
Cell: a = 13.974 Å, b = 3.915 Å, c = 12.472 Å
La ×4; neighbours 1 O at 2.34 Å, 7 S at 2.90–3.19 Å
La ×4; neighbours 3 O at 2.30–2.38 Å, 5 S at 2.94–3.25 Å
La ×4; neighbours 4 O at 2.37–2.50 Å, 4 S at 3.11–3.18 Å
Cu ×4; neighbours 4 S at 2.31–2.38 Å
S ×4; neighbours 1 Cu at 2.38 Å, 6 La at 3.11–3.19 Å
S ×4; neighbours 2 Cu at 2.35 Å, 4 La at 2.90–3.07 Å
S ×4; neighbours 1 Cu at 2.31 Å, 6 La at 3.07–3.25 Å
O ×4; neighbours 4 La at 2.30–2.40 Å
O ×4; neighbours 4 La at 2.34–2.50 Å
Volume 170.6 Å³ per formula unit, formation energy -2.704 eV/atom

### SmTa6Br13O3
Space group I4_122 (No. 98), 184 atoms in the conventional cell
Cell: a = 9.467 Å, c = 55.285 Å
Sm ×8; neighbours 3 O at 2.21–2.26 Å, 4 Br at 2.85–3.70 Å
Ta ×16; neighbours 5 Br at 2.57–2.77 Å
Ta ×16; neighbours 1 O at 1.98 Å, 4 Br at 2.57–2.75 Å, 1 Ta at 2.78 Å
Ta ×16; neighbours 2 O at 1.97–2.01 Å, 3 Br at 2.60–2.83 Å, 2 Ta at 2.78–2.82 Å
Br ×8; neighbours 2 Ta at 2.83 Å, 2 Sm at 3.70 Å
Br ×16; neighbours 2 Ta at 2.59 Å
Br ×16; neighbours 2 Ta at 2.62–2.64 Å
Br ×16; neighbours 2 Ta at 2.57–2.59 Å
Br ×16; neighbours 2 Ta at 2.57–2.60 Å
Br ×8; neighbours 2 Ta at 2.77 Å
Br ×8; neighbours 2 Ta at 2.58 Å
Br ×16; neighbours 1 Ta at 2.75 Å, 1 Sm at 2.85 Å
O ×16; neighbours 2 Ta at 1.97 Å, 1 Sm at 2.26 Å
O ×8; neighbours 2 Ta at 2.01 Å, 1 Sm at 2.21 Å
Volume 619.4 Å³ per formula unit, formation energy -1.567 eV/atom
Same arrangement of atoms: SmNb6Cl13O3

---

CuH8C2NCl3 polymorphs (±7 meV/atom)

a) C2/c, 175.2 Å³ per formula unit, relative energy 1 meV/atom; a = 17.748 Å, b = 8.276 Å, c = 11.701 Å, β = 125.4 °
   Cu: 5 Cl at 2.26–2.65 Å
   H: 0 to 1 N at 1.03 Å, 0 to 1 C at 1.09 Å
   C: 3 H at 1.09 Å, 1 N at 1.48 Å
   N: 2 H at 1.03 Å, 2 C at 1.48 Å
   Cl: 1 to 2 Cu at 2.26–2.65 Å
b) P-1, 173.7 Å³ per formula unit, relative energy 0 meV/atom; a = 8.394 Å, b = 9.521 Å, c = 10.394 Å, α = 74.0 °, β = 68.9 °, γ = 65.1 °
   Cu: 5 Cl at 2.24–2.74 Å
   H: 0 to 1 N at 1.03 Å, 0 to 1 C at 1.09 Å
   C: 3 H at 1.09 Å, 1 N at 1.48 Å
   N: 2 H at 1.03 Å, 2 C at 1.48 Å
   Cl: 1 to 2 Cu at 2.24–2.74 Å

---

Crystal structures (±5 kJ/mol per atom)

Co3C10ClO9
Space group P-1 (No. 2), 46 atoms in the conventional cell
Cell: a = 7.747 Å, b = 8.671 Å, c = 11.692 Å, α = 87.19 °, β = 81.67 °, γ = 67.54 °
Co ×2; neighbours 4 C at 1.80–1.88 Å, 2 Co at 2.47 Å
Co ×2; neighbours 4 C at 1.80–1.88 Å, 2 Co at 2.46 Å
Co ×2; neighbours 4 C at 1.79–1.89 Å, 2 Co at 2.46 Å
C ×2; neighbours 1 O at 1.14 Å, 1 Co at 1.79 Å
C ×2; neighbours 1 O at 1.14 Å, 1 Co at 1.79 Å
C ×2; neighbours 1 O at 1.14 Å, 1 Co at 1.83 Å
C ×2; neighbours 1 O at 1.14 Å, 1 Co at 1.80 Å
C ×2; neighbours 1 O at 1.14 Å, 1 Co at 1.80 Å
C ×2; neighbours 1 O at 1.14 Å, 1 Co at 1.84 Å
C ×2; neighbours 1 O at 1.14 Å, 1 Co at 1.80 Å
C ×2; neighbours 1 O at 1.14 Å, 1 Co at 1.83 Å
C ×2; neighbours 1 Cl at 1.71 Å, 3 Co at 1.88 Å
C ×2; neighbours 1 O at 1.14 Å, 1 Co at 1.80 Å
Cl ×2; neighbours 1 C at 1.71 Å
O ×2; neighbours 1 C at 1.14 Å
O ×2; neighbours 1 C at 1.14 Å
O ×2; neighbours 1 C at 1.14 Å
O ×2; neighbours 1 C at 1.14 Å
O ×2; neighbours 1 C at 1.14 Å
O ×2; neighbours 1 C at 1.14 Å
O ×2; neighbours 1 C at 1.14 Å
O ×2; neighbours 1 C at 1.14 Å
O ×2; neighbours 1 C at 1.14 Å
Volume 359.0 Å³ per formula unit, formation energy -1398 kJ/mol

---

Mg2Ir5NiB2
Space group P4/mbm (No. 127), 20 atoms in the conventional cell
Cell: a = 9.296 Å, c = 2.896 Å
Mg ×4; neighbours 1 B at 2.58 Å, 10 Ir at 2.73–2.91 Å, 2 Mg at 2.90 Å
Ni ×2; neighbours 8 Ir at 2.54 Å, 2 Ni at 2.90 Å
B ×4; neighbours 6 Ir at 2.14–2.21 Å, 1 Mg at 2.58 Å
Ir ×2; neighbours 4 B at 2.21 Å, 4 Mg at 2.73 Å, 6 Ir at 2.75–2.90 Å
Ir ×8; neighbours 2 B at 2.14 Å, 2 Ni at 2.54 Å, 6 Ir at 2.75–2.95 Å, 4 Mg at 2.78–2.91 Å
Volume 125.1 Å³ per formula unit, formation energy -329 kJ/mol

---

CsLa2Ti2NbO10
Space group P4mm (No. 99), 16 atoms in the conventional cell
Cell: a = 3.856 Å, c = 15.282 Å
Cs ×1; neighbours 8 O at 3.07–3.26 Å
La ×1; neighbours 12 O at 2.44–3.12 Å
La ×1; neighbours 12 O at 2.66–2.73 Å
Ti ×1; neighbours 6 O at 1.84–2.00 Å
Ti ×1; neighbours 6 O at 1.68–2.50 Å
Nb ×1; neighbours 6 O at 1.75–2.32 Å
O ×1; neighbours 2 Ti at 1.84–2.50 Å, 4 La at 2.77 Å
O ×1; neighbours 1 Ti at 2.00 Å, 1 Nb at 2.32 Å, 4 La at 2.73 Å
O ×2; neighbours 2 Ti at 2.00 Å, 2 La at 2.44 Å
O ×2; neighbours 2 Nb at 1.99 Å, 2 La at 2.66 Å
O ×1; neighbours 1 Ti at 1.68 Å, 4 Cs at 3.07 Å
O ×1; neighbours 1 Nb at 1.75 Å, 4 Cs at 3.26 Å
O ×2; neighbours 2 Ti at 1.93 Å, 4 La at 2.68–3.12 Å
Volume 227.2 Å³ per formula unit, formation energy -5173 kJ/mol

---

FePO4
Space group P1 (No. 1), 36 atoms in the conventional cell
Cell: a = 5.036 Å, b = 5.135 Å, c = 22.526 Å, α = 88.12 °, β = 89.72 °, γ = 60.90 °
Fe ×1; neighbours 4 O at 1.86 Å
Fe ×1; neighbours 4 O at 1.85 Å
Fe ×1; neighbours 4 O at 1.85 Å
Fe ×1; neighbours 4 O at 1.84–1.87 Å
Fe ×1; neighbours 4 O at 1.85 Å
Fe ×1; neighbours 4 O at 1.84–1.86 Å
P ×1; neighbours 4 O at 1.53 Å
P ×1; neighbours 4 O at 1.52 Å
P ×1; neighbours 4 O at 1.53 Å
P ×1; neighbours 4 O at 1.53 Å
P ×1; neighbours 4 O at 1.53 Å
P ×1; neighbours 4 O at 1.52 Å
O ×1; neighbours 1 P at 1.53 Å, 1 Fe at 1.85 Å
O ×1; neighbours 1 P at 1.53 Å, 1 Fe at 1.85 Å
O ×1; neighbours 1 P at 1.53 Å, 1 Fe at 1.85 Å
O ×1; neighbours 1 P at 1.52 Å, 1 Fe at 1.85 Å
O ×1; neighbours 1 P at 1.53 Å, 1 Fe at 1.86 Å
O ×1; neighbours 1 P at 1.53 Å, 1 Fe at 1.86 Å
O ×1; neighbours 1 P at 1.53 Å, 1 Fe at 1.86 Å
O ×1; neighbours 1 P at 1.53 Å, 1 Fe at 1.86 Å
O ×1; neighbours 1 P at 1.53 Å, 1 Fe at 1.86 Å
O ×1; neighbours 1 P at 1.53 Å, 1 Fe at 1.86 Å
O ×1; neighbours 1 P at 1.53 Å, 1 Fe at 1.86 Å
O ×1; neighbours 1 P at 1.52 Å, 1 Fe at 1.85 Å
O ×1; neighbours 1 P at 1.53 Å, 1 Fe at 1.86 Å
O ×1; neighbours 1 P at 1.53 Å, 1 Fe at 1.86 Å
O ×1; neighbours 1 P at 1.53 Å, 1 Fe at 1.85 Å
O ×1; neighbours 1 P at 1.53 Å, 1 Fe at 1.86 Å
O ×1; neighbours 1 P at 1.52 Å, 1 Fe at 1.84 Å
O ×1; neighbours 1 P at 1.53 Å, 1 Fe at 1.86 Å
O ×1; neighbours 1 P at 1.53 Å, 1 Fe at 1.87 Å
O ×1; neighbours 1 P at 1.53 Å, 1 Fe at 1.86 Å
O ×1; neighbours 1 P at 1.53 Å, 1 Fe at 1.85 Å
O ×1; neighbours 1 P at 1.53 Å, 1 Fe at 1.85 Å
O ×1; neighbours 1 P at 1.53 Å, 1 Fe at 1.86 Å
O ×1; neighbours 1 P at 1.53 Å, 1 Fe at 1.84 Å
Volume 84.8 Å³ per formula unit, formation energy -1261 kJ/mol

---

MgCr4O8
Space group Amm2 (No. 38), 26 atoms in the conventional cell
Cell: a = 10.535 Å, b = 2.925 Å, c = 9.152 Å
Mg ×2; neighbours 4 O at 1.88–1.92 Å
Cr ×4; neighbours 6 O at 1.94–2.19 Å
Cr ×4; neighbours 6 O at 1.75–2.03 Å
O ×4; neighbours 1 Mg at 1.88 Å, 3 Cr at 1.95 Å
O ×4; neighbours 3 Cr at 1.90–1.94 Å
O ×2; neighbours 2 Mg at 1.92 Å, 2 Cr at 2.19 Å
O ×2; neighbours 2 Cr at 1.75 Å
O ×4; neighbours 4 Cr at 2.02 Å
Volume 141.0 Å³ per formula unit, formation energy -2557 kJ/mol

---

MgMo2W2Te4S4
Space group P1 (No. 1), 13 atoms in the conventional cell
Cell: a = 3.337 Å, b = 3.337 Å, c = 39.073 Å, α = 87.58 °, β = 89.98 °, γ = 60.00 °
Mg ×1; neighbours 2 S at 2.65–2.73 Å
Te ×1; neighbours 3 W at 2.69 Å
Te ×1; neighbours 3 Mo at 2.68 Å
Te ×1; neighbours 3 Mo at 2.68 Å
Te ×1; neighbours 3 W at 2.69 Å
Mo ×1; neighbours 6 Te at 2.68 Å, 6 Mo at 3.34 Å
Mo ×1; neighbours 6 S at 2.44 Å
W ×1; neighbours 6 S at 2.44 Å
W ×1; neighbours 6 Te at 2.69 Å, 6 W at 3.34 Å
S ×1; neighbours 3 W at 2.44 Å, 1 Mg at 2.73 Å
S ×1; neighbours 3 Mo at 2.44 Å, 1 Mg at 2.65 Å
S ×1; neighbours 3 Mo at 2.44 Å
S ×1; neighbours 3 W at 2.44 Å
Volume 376.3 Å³ per formula unit, formation energy -547 kJ/mol